# Crystal structure (calculated, from a machine-learned potential, ±5 kJ/mol per atom)

### CsH2PO4
Space group P2_1 (No. 4), 16 atoms in the conventional cell
Cell: a = 4.912 Å, b = 6.235 Å, c = 7.835 Å, β = 107.08 °
Cs ×2 at 0.7608 0.2178 0.2383
P ×2 at 0.7100 0.2317 0.7426
H ×2 at 0.5463 0.9855 0.5327
H ×2 at 0.1740 0.2244 0.8616
O ×2 at 0.7192 0.0167 0.6370
O ×2 at 0.7117 0.4222 0.6246
O ×2 at 0.5257 0.7255 0.1724
O ×2 at 0.9972 0.2198 0.8988
Volume 114.7 Å³ per formula unit, formation energy −1594 kJ/mol